Relaxed crystal structures (calculated, machine-learned potential, ±0.03 eV per atom)

Sr4MgMn2S2O6
Space group I4/mmm (No. 139), 30 atoms in the conventional cell
Cell: a = 3.980 Å, c = 28.891 Å
Sr ×4 at 0.5000 0.5000 0.8149; neighbours 4 O at 2.82 Å, 5 S at 2.89–3.10 Å
Sr ×4 at 0.5000 0.5000 0.9422; neighbours 8 O at 2.60 Å
Mg ×2 at 0.0000 0.0000 0.0000; neighbours 4 O at 1.99 Å
Mn ×4 at 0.0000 0.0000 0.8748; neighbours 4 O at 2.01 Å, 1 S at 2.38 Å
S ×4 at 0.0000 0.0000 0.7924; neighbours 1 Mn at 2.38 Å, 5 Sr at 2.89–3.10 Å
O ×8 at 0.5000 0.0000 0.8839; neighbours 2 Mn at 2.01 Å, 4 Sr at 2.61–2.82 Å
O ×4 at 0.0000 0.5000 0.0000; neighbours 2 Mg at 1.99 Å, 4 Sr at 2.60 Å
Volume 228.8 Å³ per formula unit, formation energy -37.00 eV per formula unit

Sr3MgMn2S2O5
Space group I-4m2 (No. 119), 26 atoms in the conventional cell
Cell: a = 3.823 Å, c = 27.705 Å
Sr ×2 at 0.0000 0.0000 0.5000; neighbours 12 O at 2.70–2.93 Å
Sr ×4 at 0.5000 0.5000 0.1385; neighbours 4 O at 2.50 Å, 4 S at 3.11 Å
Mg ×2 at 0.0000 0.5000 0.2500; neighbours 4 S at 2.47 Å
Mn ×4 at 0.0000 0.0000 0.0710; neighbours 5 O at 1.93–1.97 Å
S ×4 at 0.0000 0.0000 0.1938; neighbours 2 Mg at 2.47 Å, 4 Sr at 3.11 Å
O ×4 at 0.5000 0.0000 0.0797; neighbours 2 Mn at 1.93 Å, 4 Sr at 2.51–2.92 Å
O ×4 at 0.0000 0.5000 0.0804; neighbours 2 Mn at 1.93 Å, 4 Sr at 2.50–2.93 Å
O ×2 at 0.5000 0.5000 0.5000; neighbours 2 Mn at 1.97 Å, 4 Sr at 2.70 Å
Volume 202.4 Å³ per formula unit, formation energy -31.87 eV per formula unit

MgY2Mn2S2O5
Space group Immm (No. 71), 24 atoms in the conventional cell
Cell: a = 3.833 Å, b = 3.879 Å, c = 22.410 Å
Y ×4 at 0.0000 0.0000 0.3352; neighbours 4 O at 2.36–2.51 Å, 5 S at 2.88–2.90 Å
Mg ×2 at 0.0000 0.5000 0.0000; neighbours 4 O at 1.94–2.07 Å
Mn ×4 at 0.0000 0.0000 0.0914; neighbours 5 O at 1.94–2.05 Å, 1 S at 2.56 Å
S ×4 at 0.0000 0.0000 0.2056; neighbours 1 Mn at 2.56 Å, 5 Y at 2.88–2.90 Å
O ×4 at 0.5000 0.0000 0.1046; neighbours 2 Mn at 1.94 Å, 2 Y at 2.36 Å
O ×4 at 0.0000 0.5000 0.0923; neighbours 2 Mn at 1.94 Å, 1 Mg at 2.07 Å, 2 Y at 2.51 Å
O ×2 at 0.5000 0.5000 0.5000; neighbours 2 Mg at 1.94 Å, 2 Mn at 2.05 Å
Volume 166.6 Å³ per formula unit, formation energy -30.32 eV per formula unit

MgY2Mn2S2O5
Space group Imm2 (No. 44), 24 atoms in the conventional cell
Cell: a = 3.891 Å, b = 3.936 Å, c = 22.115 Å
Y ×2 at 0.5000 0.5000 0.8892; neighbours 4 O at 2.24–2.52 Å, 5 S at 3.00–3.19 Å
Y ×2 at 0.0000 0.0000 0.7119; neighbours 4 O at 2.37–2.59 Å, 5 S at 2.76–2.86 Å
Mg ×2 at 0.0000 0.0000 0.9555; neighbours 5 O at 1.95–2.10 Å, 1 S at 2.63 Å
Mn ×2 at 0.5000 0.5000 0.6400; neighbours 5 O at 1.95–1.98 Å, 1 S at 2.32 Å
Mn ×2 at 0.5000 0.0000 0.0458; neighbours 4 O at 1.89–1.99 Å
S ×2 at 0.5000 0.5000 0.7451; neighbours 1 Mn at 2.32 Å, 5 Y at 2.86–3.19 Å
S ×2 at 0.0000 0.0000 0.8366; neighbours 1 Mg at 2.63 Å, 5 Y at 2.76–3.00 Å
O ×2 at 0.0000 0.0000 0.0505; neighbours 3 Mn at 1.95–1.98 Å, 1 Mg at 2.10 Å
O ×2 at 0.0000 0.5000 0.6358; neighbours 3 Mn at 1.95–1.99 Å, 2 Y at 2.59 Å
O ×2 at 0.0000 0.5000 0.9399; neighbours 2 Mg at 2.00 Å, 2 Y at 2.24 Å
O ×2 at 0.5000 0.0000 0.6503; neighbours 2 Mn at 1.98 Å, 2 Y at 2.37 Å
O ×2 at 0.5000 0.0000 0.9606; neighbours 1 Mn at 1.89 Å, 2 Mg at 1.95 Å, 2 Y at 2.52 Å
Volume 169.3 Å³ per formula unit, formation energy -29.74 eV per formula unit

MgY2Mn2S2O5
Space group I-4m2 (No. 119), 24 atoms in the conventional cell
Cell: a = 3.757 Å, c = 27.413 Å
Y ×4 at 0.5000 0.0000 0.6179; neighbours 4 O at 2.17–2.23 Å, 4 S at 3.13 Å
Mg ×2 at 0.5000 0.5000 0.5000; neighbours 4 S at 2.46 Å
Mn ×4 at 0.5000 0.0000 0.3155; neighbours 5 O at 1.80–2.02 Å
S ×4 at 0.5000 0.0000 0.4423; neighbours 2 Mg at 2.46 Å, 4 Y at 3.13 Å
O ×4 at 0.5000 0.5000 0.3428; neighbours 2 Mn at 2.02 Å, 2 Y at 2.17 Å
O ×4 at 0.0000 0.0000 0.3384; neighbours 2 Mn at 1.98 Å, 2 Y at 2.23 Å
O ×2 at 0.0000 0.5000 0.7500; neighbours 2 Mn at 1.80 Å
Volume 193.5 Å³ per formula unit, formation energy -28.96 eV per formula unit
Same arrangement of atoms: MgNd2Ti2S2O5

MgMn2Sb4O12
Space group P1 (No. 1), 19 atoms in the conventional cell
Cell: a = 6.083 Å, b = 6.344 Å, c = 6.847 Å, α = 77.97 °, β = 71.29 °, γ = 88.10 °
Mg ×1 at 0.5258 0.0222 0.9749; neighbours 6 O at 2.06–2.22 Å
Mn ×1 at 0.2064 0.4152 0.1585; neighbours 6 O at 2.05–2.41 Å
Mn ×1 at 0.0908 0.9477 0.5057; neighbours 5 O at 2.05–2.27 Å
Sb ×1 at 0.0223 0.9920 0.0054; neighbours 6 O at 1.93–2.03 Å
Sb ×1 at 0.6442 0.6886 0.3343; neighbours 6 O at 1.94–2.07 Å
Sb ×1 at 0.3308 0.3375 0.6472; neighbours 6 O at 1.90–2.06 Å
Sb ×1 at 0.7546 0.5829 0.8329; neighbours 4 O at 2.02–2.41 Å
O ×1 at 0.4905 0.3702 0.8640; neighbours 2 Sb at 2.06 Å, 1 Mg at 2.21 Å, 1 Mn at 2.26 Å
O ×1 at 0.6931 0.9994 0.1985; neighbours 2 Sb at 1.98–2.02 Å, 1 Mg at 2.07 Å
O ×1 at 0.9724 0.6761 0.1365; neighbours 2 Sb at 2.01–2.03 Å, 1 Mn at 2.16 Å
O ×1 at 0.1980 0.0362 0.1838; neighbours 1 Sb at 1.93 Å, 2 Mn at 2.05–2.38 Å, 1 Mg at 2.06 Å
O ×1 at 0.1697 0.2793 0.4672; neighbours 1 Sb at 1.90 Å, 2 Mn at 2.05–2.12 Å
O ×1 at 0.6389 0.3780 0.4341; neighbours 2 Sb at 1.94 Å
O ×1 at 0.3222 0.6631 0.5391; neighbours 2 Sb at 2.00–2.05 Å, 1 Mn at 2.27 Å
O ×1 at 0.8621 0.9525 0.8096; neighbours 2 Sb at 1.95–2.41 Å, 1 Mg at 2.08 Å, 1 Mn at 2.11 Å
O ×1 at 0.7661 0.7564 0.5467; neighbours 2 Sb at 1.96–2.02 Å, 1 Mn at 2.26 Å
O ×1 at 0.3334 0.0172 0.7738; neighbours 2 Sb at 2.03 Å, 1 Mg at 2.08 Å
O ×1 at 0.0533 0.3109 0.9075; neighbours 2 Sb at 1.99–2.00 Å, 1 Mn at 2.41 Å
O ×1 at 0.5087 0.6683 0.0969; neighbours 2 Sb at 2.07–2.10 Å, 1 Mg at 2.22 Å, 1 Mn at 2.36 Å
Volume 244.6 Å³ per formula unit, formation energy -34.25 eV per formula unit

MgMnSbO4
Space group Cm (No. 8), 14 atoms in the conventional cell
Cell: a = 10.144 Å, b = 3.825 Å, c = 5.930 Å, β = 125.08 °
Mg ×2 at 0.2869 0.5000 0.3520; neighbours 5 O at 1.92–2.09 Å
Mn ×2 at 0.5222 0.5000 0.0563; neighbours 5 O at 1.92–2.08 Å
Sb ×2 at 0.7012 0.5000 0.6895; neighbours 4 O at 1.96–2.15 Å
O ×2 at 0.4785 0.5000 0.3586; neighbours 1 Mg at 1.92 Å, 1 Sb at 1.96 Å, 1 Mn at 2.08 Å
O ×2 at 0.2385 0.0000 0.3823; neighbours 1 Mn at 1.92 Å, 2 Mg at 2.01 Å, 1 Sb at 2.06 Å
O ×2 at 0.0479 0.5000 0.0222; neighbours 2 Mn at 1.96 Å, 1 Mg at 2.06 Å
O ×2 at 0.8071 0.0000 0.7224; neighbours 1 Mn at 1.93 Å, 1 Mg at 2.09 Å, 2 Sb at 2.15 Å
Volume 94.1 Å³ per formula unit, formation energy -14.13 eV per formula unit

MgMn2Sb4O12
Space group P2 (No. 3), 19 atoms in the conventional cell
Cell: a = 4.775 Å, b = 10.303 Å, c = 4.783 Å, β = 92.44 °
Mg ×1 at 0.5000 0.7574 0.5000; neighbours 4 O at 1.97–2.02 Å
Mn ×1 at 0.5000 0.3163 0.0000; neighbours 6 O at 2.08–2.20 Å
Mn ×1 at 0.0000 0.8941 0.5000; neighbours 4 O at 2.01–2.05 Å
Sb ×1 at 0.5000 0.0162 0.0000; neighbours 6 O at 1.97–2.04 Å
Sb ×1 at 0.5000 0.6131 0.0000; neighbours 4 O at 1.95–2.16 Å
Sb ×1 at 0.0000 0.1776 0.5000; neighbours 6 O at 1.98–2.03 Å
Sb ×1 at 0.0000 0.4813 0.5000; neighbours 6 O at 1.97–2.02 Å
O ×2 at 0.3323 0.8760 0.7684; neighbours 1 Mg at 1.97 Å, 1 Sb at 1.97 Å, 1 Mn at 2.01 Å
O ×2 at 0.3052 0.1610 0.7915; neighbours 2 Sb at 1.98–2.00 Å, 1 Mn at 2.08 Å
O ×2 at 0.2718 0.4756 0.8255; neighbours 2 Sb at 1.95–1.98 Å, 1 Mn at 2.12 Å
O ×2 at 0.1922 0.0370 0.2799; neighbours 2 Sb at 2.03 Å, 1 Mn at 2.05 Å
O ×2 at 0.1899 0.3280 0.3274; neighbours 2 Sb at 1.99–2.02 Å, 1 Mn at 2.20 Å
O ×2 at 0.2258 0.6229 0.3473; neighbours 2 Sb at 1.97–2.16 Å, 1 Mg at 2.02 Å
Volume 235.1 Å³ per formula unit, formation energy -33.11 eV per formula unit